## Median bond lengths in relaxed crystals (computed, machine-learned potential)

| bond | neighbours | average length, median (Å) | average length, middle 80% (Å) | crystals | example |
| --- | --- | --- | --- | --- | --- |
| Be–N | 3 | 1.64 | 1.61–1.66 | 6 | Be3N2 |
| Be–N | 4 | 1.74 | 1.70–1.77 | 12 | Be3N2 |

---

## Reactions of solids, 0 K

Be3N2 + 3 ZnI2 -> 3 BeI2 + Zn3N2   143 ± 11 kcal/mol
Rb2Se + CaCl2 -> 2 RbCl + CaSe   -37 ± 4 kcal/mol
3 ZnTe + Al2O3 -> 3 ZnO + Al2Te3   169 ± 8 kcal/mol
K2Te + ZnF2 -> 2 KF + ZnTe   -33 ± 4 kcal/mol
K3N + GdCl3 -> 3 KCl + GdN   -196 ± 6 kcal/mol
3 MgBr2 + 2 GaCl3 -> 3 MgCl2 + 2 GaBr3   -23 ± 3 kcal/mol
3 CaSe + 2 NdBr3 -> 3 CaBr2 + Nd2Se3   -13 ± 10 kcal/mol
3 Li2Se + 2 GaI3 -> 6 LiI + Ga2Se3   -67 ± 12 kcal/mol
3 ZnS + La2Te3 -> 3 ZnTe + La2S3   -16 ± 8 kcal/mol
3 BeS + Sc2O3 -> 3 BeO + Sc2S3   -49 ± 6 kcal/mol

---

## Mixtures of solids and their lowest-energy products at 0 K

Be3N2 + Eu: no products of lower energy found
PbSe + Bi2Se3: no products of lower energy found
2 FeSe + W → 2 Fe + WSe2   -17 ± 4 kcal/mol
RuF3 + 2 MnF4 → 2 MnF3 + RuF5   -37 ± 2 kcal/mol
PrCl3 + 3 Cs → Pr + 3 CsCl   -69 ± 3 kcal/mol
3 TaCl5 + 5 Al → 3 Ta + 5 AlCl3   -223 ± 10 kcal/mol
15 Eu2S3 + 17 Rh → 30 EuS + Rh17S15   -312 ± 30 kcal/mol
HF + Pt: no products of lower energy found

---

## Relaxed crystal structure (±5 kJ/mol per atom)

### BeNdCu4
Space group P-6m2 (No. 187), 6 atoms in the conventional cell
Cell: a = 5.137 Å, c = 3.854 Å
Nd ×1 at 0.6667 0.3333 0.0000; neighbours 15 Cu at 2.97–3.21 Å, 3 Be at 2.97 Å, 2 Nd at 3.85 Å
Be ×1 at 0.0000 0.0000 0.0000; neighbours 6 Cu at 2.40 Å, 3 Nd at 2.97 Å
Cu ×1 at 0.3333 0.6667 0.0000; neighbours 6 Cu at 2.46 Å, 3 Nd at 2.97 Å
Cu ×3 at 0.6767 0.8383 0.5000; neighbours 2 Be at 2.40 Å, 6 Cu at 2.46–2.65 Å, 4 Nd at 3.21 Å
Volume 88.1 Å³ per formula unit, formation energy -62 kJ/mol

---

## Reactions of solids, 0 K

3 BeO + La2Se3 = 3 BeSe + La2O3   5.61 ± 0.3 eV
GaF3 + LaCl3 = GaCl3 + LaF3   -0.37 ± 0.06 eV
CaS + ZnF2 = CaF2 + ZnS   -1.94 ± 0.11 eV
6 LiCl + Sc2Te3 = 3 Li2Te + 2 ScCl3   2.13 ± 0.5 eV
CsBr + AgF = CsF + AgBr   -0.47 ± 0.03 eV
K2Se + BeBr2 = 2 KBr + BeSe   -2.61 ± 0.18 eV

---

## Median bond lengths in relaxed crystals

bond	neighbours	average length, median (Å)	average length, middle 80% (Å)	crystals	example
Be(II)–O	3	1.54	1.53–1.56	20	Rb2Be2Si2O7
Be(II)–O	4	1.63	1.61–1.67	74	BaSrBe2La4O10

---

## Mixtures of solids and their lowest-energy products at 0 K

BeO + Hf: no products of lower energy found
Sb2S3 + 2 Pm → 2 Sb + Pm2S3   -991 ± 20 kJ/mol

---

BeO + Pb: no products of lower energy found
UTe3 + PuTe2: no products of lower energy found
AlF3 + ErF3: no products of lower energy found
Y2Te3 + PbTe: no products of lower energy found